## Relaxed crystal structures (computed, ±0.03 eV per atom)

BiMoO2
Space group P1 (No. 1), 16 atoms in the conventional cell
Cell: a = 6.226 Å, b = 6.372 Å, c = 8.018 Å, α = 105.03 °, β = 109.33 °, γ = 95.68 °
Bi ×1 at 0.0605 0.8868 0.5425
Bi ×1 at 0.4798 0.6448 0.2842
Bi ×1 at 0.5221 0.1221 0.5319
Bi ×1 at 0.1124 0.3939 0.5091
Mo ×1 at 0.2891 0.9875 0.1385
Mo ×1 at 0.7791 0.0895 0.1249
Mo ×1 at 0.9528 0.7076 0.9325
Mo ×1 at 0.8992 0.2026 0.8693
O ×1 at 0.0084 0.8768 0.2016
O ×1 at 0.0968 0.2408 0.1427
O ×1 at 0.0374 0.4604 0.7852
O ×1 at 0.5519 0.2340 0.1437
O ×1 at 0.7990 0.4617 0.9775
O ×1 at 0.5472 0.8298 0.0995
O ×1 at 0.7351 0.9048 0.8621
O ×1 at 0.1292 0.9571 0.8548
Volume 71.0 Å³ per formula unit, formation energy -3.93 eV per formula unit

SrLu2O4
Space group Cmcm (No. 63), 28 atoms in the conventional cell
Cell: a = 3.291 Å, b = 10.890 Å, c = 10.931 Å
Sr ×4 at 0.5000 0.1132 0.2500
Lu ×8 at 0.0000 0.1334 0.9279
O ×4 at 0.5000 0.0000 0.0000
O ×4 at 0.0000 0.0506 0.7500
O ×8 at 0.0000 0.2356 0.1078
Volume 97.9 Å³ per formula unit, formation energy -25.96 eV per formula unit

## Relaxed crystal structure

NaBaTiF6
Space group Pna2_1 (No. 33), 72 atoms in the conventional cell
Cell: a = 18.979 Å, b = 5.679 Å, c = 9.871 Å
Ba ×4 at 0.6104 0.7543 0.3678; neighbours 10 F at 2.57–3.33 Å
Ba ×4 at 0.6384 0.2633 0.0016; neighbours 10 F at 2.59–3.36 Å
Na ×4 at 0.5666 0.2748 0.6431; neighbours 7 F at 2.27–2.47 Å
Na ×4 at 0.8128 0.2550 0.2261; neighbours 8 F at 2.28–2.89 Å
Ti ×4 at 0.9912 0.2762 0.2627; neighbours 6 F at 1.90–2.02 Å
Ti ×4 at 0.7427 0.2473 0.6039; neighbours 6 F at 1.90–2.01 Å
F ×4 at 0.5644 0.0257 0.1747; neighbours 1 Ti at 1.99 Å, 2 Ba at 2.59 Å
F ×4 at 0.9287 0.3699 0.1179; neighbours 1 Ti at 1.93 Å, 2 Na at 2.31–2.53 Å, 1 Ba at 2.66 Å
F ×4 at 0.5311 0.4964 0.1626; neighbours 1 Ti at 1.99 Å, 1 Na at 2.27 Å, 2 Ba at 2.90 Å
F ×4 at 0.6657 0.4639 0.5491; neighbours 1 Ti at 1.99 Å, 2 Na at 2.36–2.44 Å, 1 Ba at 2.65 Å
F ×4 at 0.6872 0.5366 0.1936; neighbours 1 Ti at 2.00 Å, 2 Ba at 2.57–2.62 Å, 1 Na at 2.89 Å
F ×4 at 0.8047 0.3179 0.4585; neighbours 1 Ti at 1.90 Å, 1 Na at 2.33 Å, 2 Ba at 2.78–3.36 Å
F ×4 at 0.9120 0.0667 0.3191; neighbours 1 Ti at 2.00 Å, 2 Na at 2.35–2.44 Å, 1 Ba at 2.67 Å
F ×4 at 0.7163 0.0187 0.2017; neighbours 1 Ti at 1.98 Å, 1 Na at 2.28 Å, 2 Ba at 2.83–3.00 Å
F ×4 at 0.9670 0.5807 0.3569; neighbours 1 Ti at 2.02 Å, 1 Na at 2.47 Å, 2 Ba at 2.67–2.88 Å
F ×4 at 0.6791 0.1627 0.7484; neighbours 1 Ti at 1.93 Å, 2 Na at 2.33–2.46 Å, 1 Ba at 2.68 Å
F ×4 at 0.5513 0.3020 0.4096; neighbours 1 Ti at 1.90 Å, 1 Na at 2.33 Å, 2 Ba at 2.83–3.33 Å
F ×4 at 0.7840 0.4468 0.0083; neighbours 1 Ti at 2.01 Å, 1 Na at 2.47 Å, 2 Ba at 2.67–2.95 Å
Volume 133.0 Å³ per formula unit, formation energy -33.34 eV per formula unit